Relaxed crystal structures (computed, ±5 kJ/mol per atom)

### FeC6Sb2O6F12
Space group P4/mnc (No. 128), 54 atoms in the conventional cell
Cell: a = 8.062 Å, c = 12.178 Å
Fe ×2 at 0.5000 0.5000 0.5000; neighbours 6 C at 1.90 Å
Sb ×4 at 0.5000 0.0000 0.7500; neighbours 6 F at 1.87 Å
C ×8 at 0.1226 0.7984 0.0000; neighbours 1 O at 1.12 Å, 1 Fe at 1.90 Å
C ×4 at 0.0000 0.0000 0.1558; neighbours 1 O at 1.12 Å, 1 Fe at 1.90 Å
O ×8 at 0.6937 0.8207 0.5000; neighbours 1 C at 1.12 Å
O ×4 at 0.5000 0.5000 0.7477; neighbours 1 C at 1.12 Å
F ×8 at 0.3358 0.1642 0.7500; neighbours 1 Sb at 1.87 Å
F ×16 at 0.3905 0.8782 0.3601; neighbours 1 Sb at 1.88 Å
Volume 395.8 Å³ per formula unit, formation energy -4412 kJ/mol

---

### Fe3Pd
Space group Pm-3m (No. 221), 4 atoms in the conventional cell
Cell: a = 3.716 Å
Fe ×3 at 0.5000 0.0000 0.0000; neighbours 4 Pd at 2.63 Å, 8 Fe at 2.63 Å
Pd ×1 at 0.5000 0.5000 0.5000; neighbours 12 Fe at 2.63 Å
Volume 51.3 Å³ per formula unit, formation energy 7 kJ/mol

---

### SrPdH3
Space group Pm-3m (No. 221), 5 atoms in the conventional cell
Cell: a = 3.797 Å
Sr ×1 at 0.0000 0.0000 0.0000; neighbours 12 H at 2.69 Å
H ×3 at 0.0000 0.5000 0.5000; neighbours 2 Pd at 1.90 Å, 4 Sr at 2.69 Å
Pd ×1 at 0.5000 0.5000 0.5000; neighbours 6 H at 1.90 Å
Volume 54.8 Å³ per formula unit, formation energy -250 kJ/mol

---

### CaNiSnP2O9
Space group Pnma (No. 62), 56 atoms in the conventional cell
Cell: a = 14.177 Å, b = 6.512 Å, c = 7.485 Å
Ca ×4 at 0.7911 0.7500 0.9066; neighbours 7 O at 2.29–2.85 Å
Ni ×4 at 0.0000 0.5000 0.0000; neighbours 6 O at 2.04–2.12 Å
Sn ×4 at 0.8803 0.7500 0.3479; neighbours 6 O at 1.92–2.13 Å
P ×4 at 0.9319 0.2500 0.3558; neighbours 4 O at 1.51–1.55 Å
P ×4 at 0.6870 0.7500 0.3814; neighbours 4 O at 1.51–1.59 Å
O ×8 at 0.3706 0.0552 0.6099; neighbours 1 P at 1.51 Å, 1 Ni at 2.04 Å, 1 Ca at 2.29 Å
O ×4 at 0.4811 0.2500 0.3231; neighbours 1 P at 1.51 Å, 2 Ni at 2.12 Å
O ×4 at 0.9368 0.7500 0.1148; neighbours 1 Sn at 1.92 Å, 2 Ni at 2.05 Å, 1 Ca at 2.59 Å
O ×4 at 0.7489 0.7500 0.2099; neighbours 1 P at 1.56 Å, 1 Sn at 2.13 Å, 1 Ca at 2.35 Å
O ×8 at 0.3638 0.4344 0.1260; neighbours 1 P at 1.55 Å, 1 Sn at 2.08 Å, 1 Ca at 2.51 Å
O ×4 at 0.2674 0.7500 0.9712; neighbours 1 P at 1.59 Å, 1 Sn at 2.10 Å, 1 Ca at 2.85 Å
O ×4 at 0.4978 0.7500 0.0083; neighbours 1 P at 1.52 Å, 1 Sn at 1.98 Å
Volume 172.7 Å³ per formula unit, formation energy -3339 kJ/mol

---

### CsHB2P2O9
Space group P2_1/c (No. 14), 60 atoms in the conventional cell
Cell: a = 6.776 Å, b = 12.283 Å, c = 8.934 Å, β = 98.04 °
Cs ×4 at 0.7779 0.3807 0.8120; neighbours 13 O at 3.10–3.75 Å
B ×4 at 0.4232 0.1416 0.8628; neighbours 4 O at 1.41–1.49 Å
B ×4 at 0.1115 0.1369 0.9740; neighbours 4 O at 1.40–1.51 Å
P ×4 at 0.3633 0.2057 0.5613; neighbours 4 O at 1.48–1.56 Å
P ×4 at 0.2204 0.5398 0.6687; neighbours 4 O at 1.52–1.54 Å
H ×4 at 0.2757 0.4903 0.9026; neighbours 1 O at 1.02 Å
O ×4 at 0.4987 0.2091 0.9961; neighbours 1 B at 1.48 Å, 1 P at 1.56 Å, 2 Cs at 3.36–3.41 Å
O ×4 at 0.4377 0.5480 0.6438; neighbours 1 B at 1.49 Å, 1 P at 1.52 Å, 1 Cs at 3.29 Å
O ×4 at 0.4343 0.2149 0.7324; neighbours 1 B at 1.48 Å, 1 P at 1.54 Å, 1 Cs at 3.10 Å
O ×4 at 0.3788 0.0930 0.5047; neighbours 1 P at 1.48 Å, 2 Cs at 3.33–3.42 Å
O ×4 at 0.2310 0.0988 0.8687; neighbours 2 B at 1.40 Å, 1 Cs at 3.12 Å
O ×4 at 0.1988 0.5493 0.8379; neighbours 1 H at 1.02 Å, 1 P at 1.54 Å, 2 Cs at 3.23–3.51 Å
O ×4 at 0.1473 0.2496 0.5212; neighbours 1 B at 1.47 Å, 1 P at 1.55 Å, 1 Cs at 3.32 Å
O ×4 at 0.1358 0.4287 0.6186; neighbours 1 B at 1.51 Å, 1 P at 1.52 Å, 1 Cs at 3.22 Å
O ×4 at 0.8958 0.1336 0.9144; neighbours 1 B at 1.48 Å, 1 P at 1.53 Å, 2 Cs at 3.24–3.75 Å
Volume 184.1 Å³ per formula unit, formation energy -3620 kJ/mol

---

### NiMn3O4
Space group Cmmm (No. 65), 16 atoms in the conventional cell
Cell: a = 6.153 Å, b = 8.712 Å, c = 3.085 Å
Mn ×2 at 0.5000 0.0000 0.0000; neighbours 6 O at 2.21 Å
Mn ×4 at 0.7500 0.7500 0.5000; neighbours 6 O at 2.18 Å
Ni ×2 at 0.0000 0.0000 0.0000; neighbours 6 O at 2.14 Å
O ×4 at 0.5000 0.7458 0.0000; neighbours 1 Ni at 2.14 Å, 5 Mn at 2.18–2.21 Å
O ×4 at 0.2407 0.0000 0.5000; neighbours 2 Ni at 2.14 Å, 4 Mn at 2.18–2.22 Å
Volume 82.7 Å³ per formula unit, formation energy -1412 kJ/mol

---

### Ba2MgCrMoO6
Space group Cm (No. 8), 22 atoms in the conventional cell
Cell: a = 10.076 Å, b = 5.832 Å, c = 6.549 Å, β = 121.50 °
Ba ×2 at 0.1990 0.5000 0.1444; neighbours 9 O at 2.71–3.09 Å
Ba ×2 at 0.2702 0.0000 0.7822; neighbours 10 O at 2.75–3.63 Å
Mg ×2 at 0.4343 0.5000 0.7556; neighbours 3 O at 1.90 Å
Cr ×2 at 0.0552 0.0000 0.2281; neighbours 3 O at 1.79 Å
Mo ×2 at 0.9941 0.5000 0.4760; neighbours 6 O at 1.95–2.15 Å
O ×4 at 0.9515 0.2591 0.1987; neighbours 1 Cr at 1.79 Å, 1 Mo at 2.15 Å, 3 Ba at 2.75–3.04 Å
O ×2 at 0.2575 0.0000 0.3258; neighbours 1 Cr at 1.79 Å, 1 Mo at 2.05 Å, 4 Ba at 2.92–3.63 Å
O ×4 at 0.0290 0.2697 0.7264; neighbours 1 Mg at 1.90 Å, 1 Mo at 2.00 Å, 3 Ba at 2.71–3.12 Å
O ×2 at 0.2131 0.5000 0.5744; neighbours 1 Mg at 1.90 Å, 1 Mo at 1.95 Å, 3 Ba at 2.74–3.14 Å
Volume 164.1 Å³ per formula unit, formation energy -2487 kJ/mol

---

### SmLuRu2
Space group Fm-3m (No. 225), 16 atoms in the conventional cell
Cell: a = 6.718 Å
Sm ×4 at 0.0000 0.0000 0.0000; neighbours 8 Ru at 2.91 Å, 6 Lu at 3.36 Å, 12 Sm at 4.75 Å
Lu ×4 at 0.5000 0.5000 0.5000; neighbours 8 Ru at 2.91 Å, 6 Sm at 3.36 Å
Ru ×8 at 0.2500 0.7500 0.7500; neighbours 4 Lu at 2.91 Å, 4 Sm at 2.91 Å, 6 Ru at 3.36 Å
Volume 75.8 Å³ per formula unit, formation energy -112 kJ/mol